## Crystal structure (computed, ±0.05 eV/atom)

Sr5Al9
Space group R-3m (No. 166), 42 atoms in the conventional cell
Cell: a = 5.835 Å, c = 35.491 Å
Sr ×3; neighbours 12 Al at 3.69–3.94 Å, 6 Sr at 3.81 Å
Sr ×6; neighbours 10 Al at 3.28–3.43 Å, 4 Sr at 3.56–3.81 Å
Sr ×6; neighbours 12 Al at 3.35–3.42 Å, 4 Sr at 3.56 Å
Al ×3; neighbours 6 Al at 2.90 Å, 6 Sr at 3.42 Å
Al ×6; neighbours 3 Al at 2.70 Å, 7 Sr at 3.28–3.69 Å
Al ×18; neighbours 6 Al at 2.70–2.99 Å, 6 Sr at 3.35–3.94 Å
Volume 348.9 Å³ per formula unit, formation energy -0.294 eV/atom

### Sr2Al
Space group C2/c (No. 15), 24 atoms in the conventional cell
Cell: a = 14.882 Å, b = 9.481 Å, c = 7.870 Å, β = 120.72 °
Sr ×8 at 0.5880 0.3515 0.1302
Sr ×8 at 0.3316 0.0333 0.5859
Al ×8 at 0.6756 0.2985 0.6159
Volume 119.3 Å³ per formula unit, formation energy -0.034 eV/atom